# Crystal structures (calculated, machine-learned potential, ±0.03 eV/atom)

Li4GeO4
Space group Cmcm (No. 63), 36 atoms in the conventional cell
Cell: a = 7.725 Å, b = 7.281 Å, c = 6.018 Å
Li ×8; neighbours 4 O at 1.96–2.11 Å
Li ×8; neighbours 4 O at 1.89–1.94 Å
Ge ×4; neighbours 4 O at 1.75 Å
O ×8; neighbours 1 Ge at 1.75 Å, 4 Li at 1.89–2.11 Å
O ×8; neighbours 1 Ge at 1.76 Å, 4 Li at 1.94–1.98 Å
Volume 84.6 Å³ per formula unit, formation energy -2.273 eV/atom

---

Li3GeO4
Space group Pc (No. 7), 16 atoms in the conventional cell
Cell: a = 5.026 Å, b = 5.500 Å, c = 7.739 Å, β = 125.34 °
Li ×2; neighbours 4 O at 1.87–2.30 Å
Li ×2; neighbours 4 O at 1.93–1.99 Å
Li ×2; neighbours 4 O at 1.91–2.05 Å
Ge ×2; neighbours 4 O at 1.72–1.80 Å
O ×2; neighbours 1 Ge at 1.80 Å, 3 Li at 1.99–2.30 Å
O ×2; neighbours 1 Ge at 1.72 Å, 3 Li at 1.87–1.93 Å
O ×2; neighbours 1 Ge at 1.72 Å, 3 Li at 1.88–1.94 Å
O ×2; neighbours 1 Ge at 1.77 Å, 3 Li at 1.94–2.05 Å
Volume 87.3 Å³ per formula unit, formation energy -1.934 eV/atom

---

Li2GeO3
Space group Cmc2_1 (No. 36), 24 atoms in the conventional cell
Cell: a = 9.551 Å, b = 5.431 Å, c = 4.827 Å
Li ×8; neighbours 4 O at 1.92–2.14 Å
Ge ×4; neighbours 4 O at 1.71–1.81 Å
O ×4; neighbours 2 Ge at 1.80 Å, 2 Li at 2.14 Å
O ×8; neighbours 1 Ge at 1.71 Å, 3 Li at 1.92–1.94 Å
Volume 62.6 Å³ per formula unit, formation energy -2.267 eV/atom

# Crystal structures (±0.03 eV per atom)

### LiGeO3
Space group Pm-3m (No. 221), 5 atoms in the conventional cell
Cell: a = 3.672 Å
Li ×1 at 0.0000 0.0000 0.0000
Ge ×1 at 0.5000 0.5000 0.5000; neighbours 6 O at 1.84 Å
O ×3 at 0.5000 0.5000 0.0000; neighbours 2 Ge at 1.84 Å
Volume 49.5 Å³ per formula unit, formation energy -7.06 eV per formula unit

---

### Li6Ge2O7
Space group P2_1/c (No. 14), 60 atoms in the conventional cell
Cell: a = 8.021 Å, b = 5.253 Å, c = 15.860 Å, β = 117.31 °
Li ×4 at 0.1009 0.2850 0.3051; neighbours 4 O at 1.86–2.25 Å
Li ×4 at 0.8448 0.1295 0.3843; neighbours 4 O at 1.85–1.99 Å
Li ×4 at 0.3730 0.1678 0.7430; neighbours 4 O at 1.91–2.09 Å
Li ×4 at 0.7605 0.8524 0.4843; neighbours 4 O at 1.87–2.06 Å
Li ×4 at 0.5077 0.3068 0.4567; neighbours 4 O at 1.90–2.01 Å
Li ×4 at 0.6767 0.4858 0.3788; neighbours 4 O at 1.96–2.11 Å
Ge ×4 at 0.0601 0.6492 0.4127; neighbours 4 O at 1.73–1.83 Å
Ge ×4 at 0.3433 0.8288 0.3305; neighbours 4 O at 1.73–1.82 Å
O ×4 at 0.6292 0.2290 0.2675; neighbours 1 Ge at 1.75 Å, 4 Li at 1.94–2.11 Å
O ×4 at 0.8366 0.7307 0.8801; neighbours 1 Ge at 1.74 Å, 4 Li at 1.89–2.06 Å
O ×4 at 0.0566 0.1794 0.9108; neighbours 1 Ge at 1.73 Å, 3 Li at 1.85–1.87 Å
O ×4 at 0.1179 0.7876 0.8158; neighbours 2 Ge at 1.82 Å, 2 Li at 1.95–2.25 Å
O ×4 at 0.7672 0.2216 0.4828; neighbours 1 Ge at 1.74 Å, 4 Li at 1.94–2.02 Å
O ×4 at 0.5197 0.6776 0.4288; neighbours 1 Ge at 1.74 Å, 4 Li at 1.93–2.04 Å
O ×4 at 0.3389 0.1560 0.3396; neighbours 1 Ge at 1.73 Å, 3 Li at 1.86–1.91 Å
Volume 148.4 Å³ per formula unit, formation energy -34.00 eV per formula unit